Relaxed crystal structure (calculated, ±0.03 eV/atom)

K3SmF6
Space group Fm-3m (No. 225), 40 atoms in the conventional cell
Cell: a = 9.363 Å
K ×8 at 0.7500 0.2500 0.2500
K ×4 at 0.5000 0.5000 0.0000
Sm ×4 at 0.5000 0.0000 0.0000
F ×24 at 0.7359 0.0000 0.0000
Volume 205.2 Å³ per formula unit, formation energy -3.416 eV/atom